Lowest-energy products of mixtures of solids, 0 K (computed, from a machine-learned potential)

Pm2Se3 + Sm2Se3: no products of lower energy found

Li2Se + Be: no products of lower energy found

BiCl3 + Rh: no products of lower energy found

3 Li2S + 2 P2S3 ⟶ P + 3 Li2PS3
Formation energies (kJ/mol): Li2S -447; P2S3 -102; P 0; Li2PS3 -608.
ΔE = 1×(0) + 3×(-608) − 3×(-447) − 2×(-102) = -279 ± 60 kJ/mol

ZnTe + Nd2Te3: no products of lower energy found

IrBr3 + NiBr2: no products of lower energy found

RhI3 + HfI4: no products of lower energy found

Li2S + Tb2S3 ⟶ 2 LiTbS2
Formation energies (kJ/mol): Li2S -447.1; Tb2S3 -1156.0; LiTbS2 -812.7.
ΔE = 2×(-812.7) − 1×(-447.1) − 1×(-1156.0) ≈ -22 ± 18 kJ/mol